# Crystal structures of MgFeTiV4O12 (computed, machine-learned potential, ±7 meV/atom)

a) C2, 236.7 Å³ per formula unit, relative energy 0 meV/atom; a = 10.575 Å, b = 8.430 Å, c = 5.673 Å, β = 110.6 °
   Mg: 4 O at 1.99 Å
   Ti: 6 O at 1.80–2.11 Å
   V: 4 to 5 O at 1.68–2.12 Å
   Fe: 6 O at 2.09–2.14 Å
   O: 1 to 2 V at 1.68–2.12 Å, 0 to 1 Ti at 1.80–2.11 Å, 0 to 1 Fe at 2.09–2.14 Å, 0 to 1 Mg at 1.99 Å

b) C2, 231.6 Å³ per formula unit, relative energy 0 meV/atom; a = 11.102 Å, b = 8.547 Å, c = 5.344 Å, β = 114.0 °
   Mg: 6 O at 2.03–2.26 Å
   Ti: 6 O at 1.91–2.00 Å
   V: 4 to 5 O at 1.70–2.13 Å
   Fe: 6 O at 2.01–2.31 Å
   O: 1 to 2 V at 1.70–2.13 Å, 0 to 1 Ti at 1.91–2.00 Å, 0 to 1 Mg at 2.03–2.26 Å, 0 to 1 Fe at 2.01–2.31 Å

* * *

# Crystal structures of MgGa (±1.3 kJ/mol)

a) I4_1/a, 38.3 Å³ per formula unit, energy above the lowest 0.0 kJ/mol; a = 10.529 Å, c = 5.531 Å; origin choice 2
   Mg (0.927, 0.382, 0.394): 6 Ga at 2.80–3.03 Å, 6 Mg at 3.14–3.45 Å
   Ga (0.392, 0.448, 0.619): 3 Ga at 2.64–2.85 Å, 6 Mg at 2.80–3.03 Å
b) Cm, 38.7 Å³ per formula unit, energy above the lowest 15.4 kJ/mol; a = 12.304 Å, b = 3.115 Å, c = 6.222 Å, β = 102.9 °
   Mg (0.022, 0.000, 0.051): 6 Ga at 2.90–2.96 Å, 6 Mg at 3.09–3.15 Å
   Mg (0.044, 0.000, 0.565): 6 Ga at 2.95–3.05 Å, 6 Mg at 3.09–3.24 Å
   Mg (0.340, 0.000, 0.705): 6 Ga at 2.88–3.27 Å, 6 Mg at 3.12–3.24 Å
   Ga (0.367, 0.000, 0.239): 4 Ga at 2.84–2.98 Å, 6 Mg at 2.90–3.27 Å
   Ga (0.196, 0.500, 0.353): 3 Ga at 2.70–2.84 Å, 6 Mg at 2.94–2.96 Å
   Ga (0.198, 0.500, 0.920): 3 Ga at 2.70–2.98 Å, 6 Mg at 2.88–3.00 Å
c) Cmmm, 37.5 Å³ per formula unit, energy above the lowest 3.4 kJ/mol; a = 6.336 Å, b = 7.767 Å, c = 3.052 Å
   Mg (0.000, 0.784, 0.000): 8 Ga at 2.92–2.99 Å, 5 Mg at 3.05–3.36 Å
   Ga (0.291, 0.000, 0.500): 1 Ga at 2.65 Å, 8 Mg at 2.92–2.99 Å
d) P-6m2, 40.3 Å³ per formula unit, energy above the lowest 32.7 kJ/mol; a = 3.145 Å, c = 14.123 Å
   Mg (0.667, 0.333, 0.684): 3 Ga at 2.94 Å, 9 Mg at 3.15–3.17 Å
   Mg (0.000, 0.000, 0.500): 12 Mg at 3.15–3.17 Å
   Ga (0.667, 0.333, 0.000): 6 Ga at 2.82 Å
   Ga (0.000, 0.000, 0.847): 3 Ga at 2.82 Å, 3 Mg at 2.94 Å